## TaCo3 polymorphs (computed, ±7 meV/atom)

1) P3m1, 49.0 Å³ per formula unit, energy above the lowest 67 meV/atom; a = 4.699 Å, c = 7.684 Å
   Ta: 12 to 15 Co at 2.66–2.92 Å, 1 to 4 Ta at 2.92–2.97 Å
   Co: 6 to 12 Co at 2.29–2.77 Å, 3 to 6 Ta at 2.66–2.92 Å

2) P6_3/mmc, 47.8 Å³ per formula unit, energy above the lowest 3 meV/atom; a = 5.161 Å, c = 4.145 Å
   Ta: 12 Co at 2.58 Å, 8 Ta at 3.63–4.15 Å
   Co: 8 Co at 2.46–2.70 Å, 4 Ta at 2.58 Å

3) P-3m1, 49.1 Å³ per formula unit, energy above the lowest 83 meV/atom; a = 4.701 Å, c = 15.376 Å
   Ta: 12 to 15 Co at 2.67–2.88 Å, 1 to 4 Ta at 2.84–2.94 Å
   Co: 6 to 13 Co at 2.29–2.80 Å, 2 to 6 Ta at 2.67–2.88 Å

4) Pm-3m, 47.9 Å³ per formula unit, energy above the lowest 3 meV/atom; a = 3.631 Å
   Ta: 12 Co at 2.57 Å, 6 Ta at 3.63 Å
   Co: 4 Ta at 2.57 Å, 8 Co at 2.57 Å

5) R-3m, 47.8 Å³ per formula unit, energy above the lowest 0 meV/atom; a = 5.154 Å, c = 18.714 Å
   Ta: 12 Co at 2.56–2.61 Å, 7 to 8 Ta at 3.56–4.09 Å
   Co: 8 Co at 2.44–2.71 Å, 4 Ta at 2.56–2.61 Å


## TaCr2 polymorphs

1) Fd-3m, 41.9 Å³ per formula unit, relative energy 0 meV/atom
   Ta: 12 Cr at 2.88 Å, 4 Ta at 3.01 Å
   Cr: 6 Cr at 2.46 Å, 6 Ta at 2.88 Å

2) P6_3/mmc, 42.0 Å³ per formula unit, relative energy 12 meV/atom
   Ta: 12 Cr at 2.86–2.89 Å, 4 Ta at 3.00–3.05 Å
   Cr: 6 Cr at 2.40–2.51 Å, 6 Ta at 2.86–2.89 Å
   Cr: 6 Cr at 2.48 Å, 6 Ta at 2.88 Å


## TaCuAl polymorphs (±1.9 kJ/mol)

a) Amm2, 43.1 Å³ per formula unit, relative energy 4.4 kJ/mol
   Ta: 5 Cu at 2.85–2.97 Å, 7 Al at 2.87–2.91 Å, 4 Ta at 2.94–3.08 Å
   Ta: 5 Al at 2.88–2.90 Å, 7 Cu at 2.88–2.95 Å, 4 Ta at 2.89–3.08 Å
   Al: 4 Al at 2.46–2.56 Å, 2 Cu at 2.46 Å, 6 Ta at 2.88–2.91 Å
   Al: 4 Al at 2.46–2.56 Å, 2 Cu at 2.47 Å, 6 Ta at 2.88–2.91 Å
   Al: 6 Cu at 2.45–2.57 Å, 6 Ta at 2.87–2.90 Å
   Cu: 4 Cu at 2.45–2.57 Å, 2 Al at 2.45–2.57 Å, 6 Ta at 2.85–2.91 Å
   Cu: 4 Al at 2.46 Å, 2 Cu at 2.47 Å, 6 Ta at 2.93–2.97 Å

b) Amm2, 43.1 Å³ per formula unit, relative energy 0.0 kJ/mol
   Ta: 5 Cu at 2.86–2.93 Å, 7 Al at 2.87–2.96 Å, 4 Ta at 2.98–3.09 Å
   Ta: 5 Al at 2.86–2.93 Å, 7 Cu at 2.87–2.95 Å, 4 Ta at 2.96–3.09 Å
   Al: 4 Cu at 2.42–2.50 Å, 2 Al at 2.62 Å, 6 Ta at 2.86–2.96 Å
   Al: 2 Cu at 2.41–2.53 Å, 4 Al at 2.43–2.62 Å, 6 Ta at 2.87–2.93 Å
   Cu: 6 Al at 2.41–2.53 Å, 6 Ta at 2.93–2.95 Å
   Cu: 4 Cu at 2.38–2.62 Å, 2 Al at 2.42 Å, 6 Ta at 2.86–2.89 Å
   Cu: 4 Cu at 2.38–2.57 Å, 2 Al at 2.43 Å, 6 Ta at 2.88–2.92 Å